# LTa7O19 in P-6c2 (No. 188): L = La, Gd, Ho and Lu (calculated, from a machine-learned potential, ±0.03 eV per atom)

| compound | a (Å) | c (Å) | volume per formula unit (Å³) | L–O distance (Å) | formation energy (eV per formula unit) |
| --- | --- | --- | --- | --- | --- |
| LaTa7O19 | 6.210 | 19.983 | 333.7 | 2.46 | -86.32 |
| GdTa7O19 | 6.187 | 19.881 | 329.6 | 2.40 | -85.99 |
| HoTa7O19 | 6.179 | 19.850 | 328.2 | 2.37 | -86.02 |
| LuTa7O19 | 6.172 | 19.826 | 327.0 | 2.35 | -85.69 |